Relaxed crystal structures (computed, ±0.05 eV per atom)

Ce2Cu11Au
Space group Pmc2_1 (No. 26), 28 atoms in the conventional cell
Cell: a = 5.027 Å, b = 10.207 Å, c = 8.116 Å
Ce ×2 at 0.0000 0.6864 0.2398; neighbours 17 Cu at 2.88–3.36 Å, 2 Au at 3.18 Å, 6 Ce at 4.82–5.08 Å
Ce ×2 at 0.5000 0.8152 0.7594; neighbours 17 Cu at 2.90–3.28 Å, 2 Au at 3.37 Å, 6 Ce at 4.82–5.08 Å
Cu ×2 at 0.0000 0.0027 0.6840; neighbours 9 Cu at 2.44–2.75 Å, 3 Ce at 3.21 Å
Cu ×2 at 0.5000 0.4992 0.3165; neighbours 7 Cu at 2.47–2.60 Å, 2 Au at 2.77 Å, 3 Ce at 3.22–3.24 Å
Cu ×2 at 0.0000 0.8534 0.9435; neighbours 7 Cu at 2.44–3.02 Å, 1 Au at 2.58 Å, 3 Ce at 2.95 Å
Cu ×2 at 0.5000 0.6523 0.0604; neighbours 6 Cu at 2.51–2.90 Å, 3 Ce at 2.93–2.95 Å, 2 Au at 3.03 Å
Cu ×4 at 0.2493 0.4379 0.0652; neighbours 7 Cu at 2.45–2.55 Å, 2 Au at 2.73 Å, 3 Ce at 3.16–3.28 Å
Cu ×4 at 0.7445 0.0590 0.9348; neighbours 9 Cu at 2.44–2.71 Å, 3 Ce at 3.12–3.30 Å
Cu ×2 at 0.0000 0.7678 0.5912; neighbours 8 Cu at 2.45–2.99 Å, 1 Au at 2.70 Å, 3 Ce at 2.90–2.97 Å
Cu ×2 at 0.5000 0.7358 0.4014; neighbours 9 Cu at 2.44–2.97 Å, 3 Ce at 2.88–3.02 Å
Cu ×2 at 0.5000 0.1080 0.6449; neighbours 10 Cu at 2.54–3.02 Å, 4 Ce at 3.13–3.36 Å
Au ×2 at 0.0000 0.3901 0.3587; neighbours 10 Cu at 2.58–3.03 Å, 4 Ce at 3.18–3.37 Å
Volume 208.2 Å³ per formula unit, formation energy −2.81 eV per formula unit

YMnN2
Space group Pbca (No. 61), 64 atoms in the conventional cell
Cell: a = 6.504 Å, b = 11.688 Å, c = 11.974 Å
Y ×8 at 0.6000 0.6097 0.7911; neighbours 5 N at 2.27–2.45 Å
Y ×8 at 0.8826 0.7808 0.9615; neighbours 5 N at 2.23–2.70 Å
Mn ×8 at 0.1710 0.4716 0.9553; neighbours 4 N at 1.80–1.94 Å, 1 Mn at 2.56 Å
Mn ×8 at 0.1164 0.8631 0.7328; neighbours 4 N at 2.03–2.27 Å
N ×8 at 0.1671 0.8691 0.0243; neighbours 1 Mn at 1.80 Å, 3 Y at 2.25–2.27 Å
N ×8 at 0.5895 0.8996 0.9532; neighbours 3 Mn at 1.89–2.27 Å, 2 Y at 2.36–2.70 Å
N ×8 at 0.8797 0.7493 0.7776; neighbours 2 Mn at 2.10–2.17 Å, 3 Y at 2.23–2.45 Å
N ×8 at 0.6991 0.0025 0.6767; neighbours 2 Mn at 1.83–2.03 Å, 2 Y at 2.27–2.35 Å
Volume 56.9 Å³ per formula unit, formation energy −3.51 eV per formula unit